## Crystal structures (calculated, ±0.05 eV/atom)

### KSbO3
Space group Fd-3m (No. 227), 80 atoms in the conventional cell, origin choice 2
Cell: a = 10.413 Å
K ×16 at 0.2500 0.0000 0.7500; neighbours 6 O at 2.63 Å
Sb ×16 at 0.2500 0.5000 0.7500; neighbours 6 O at 1.98 Å
O ×48 at 0.1250 0.6250 0.8195; neighbours 2 Sb at 1.98 Å, 2 K at 2.63 Å
Volume 70.6 Å³ per formula unit, formation energy -1.851 eV/atom
Same arrangement of atoms: NaSbO3, AgAuO3, PbOsO3, PbTcO3

### Dy12Co5Sn
Space group Immm (No. 71), 36 atoms in the conventional cell
Cell: a = 9.198 Å, b = 9.318 Å, c = 9.885 Å
Dy ×8 at 0.2830 0.1831 0.5000; neighbours 4 Co at 2.86–3.11 Å, 10 Dy at 3.41–3.99 Å, 1 Sn at 3.56 Å
Dy ×8 at 0.3106 0.0000 0.1791; neighbours 3 Co at 2.68–2.85 Å, 1 Sn at 3.36 Å, 10 Dy at 3.40–3.61 Å
Dy ×8 at 0.0000 0.1907 0.2773; neighbours 3 Co at 2.66–3.30 Å, 1 Sn at 3.27 Å, 12 Dy at 3.40–4.76 Å
Co ×4 at 0.0000 0.5000 0.8856; neighbours 1 Co at 2.26 Å, 8 Dy at 2.68–3.30 Å
Co ×4 at 0.0000 0.3509 0.5000; neighbours 8 Dy at 2.66–3.04 Å, 2 Co at 2.78–3.27 Å
Co ×2 at 0.0000 0.0000 0.5000; neighbours 8 Dy at 2.83–3.11 Å, 2 Co at 3.27 Å
Sn ×2 at 0.5000 0.5000 0.5000; neighbours 12 Dy at 3.27–3.56 Å
Volume 423.6 Å³ per formula unit, formation energy -0.286 eV/atom

### LiDySn2
Space group Cmcm (No. 63), 16 atoms in the conventional cell
Cell: a = 4.343 Å, b = 18.824 Å, c = 4.384 Å
Li ×4 at 0.5000 0.8262 0.7500; neighbours 5 Sn at 2.43–2.61 Å, 4 Dy at 3.33 Å
Dy ×4 at 0.5000 0.6074 0.7500; neighbours 10 Sn at 3.30–3.60 Å, 4 Li at 3.33 Å, 6 Dy at 4.34–4.60 Å
Sn ×4 at 0.5000 0.9551 0.7500; neighbours 1 Li at 2.43 Å, 2 Sn at 2.77 Å, 6 Dy at 3.30–3.60 Å
Sn ×4 at 0.0000 0.7490 0.7500; neighbours 4 Li at 2.61 Å, 4 Sn at 3.09 Å, 4 Dy at 3.44–3.48 Å
Volume 89.6 Å³ per formula unit, formation energy -0.547 eV/atom